Crystal structures (computed, machine-learned potential, ±5 kJ/mol per atom)

### CsMg14Ti
Space group Amm2 (No. 38), 32 atoms in the conventional cell
Cell: a = 10.658 Å, b = 6.454 Å, c = 11.383 Å
Cs ×2 at 0.5000 0.0000 0.7034; neighbours 14 Mg at 3.16–4.32 Å, 2 Ti at 3.27 Å
Mg ×2 at 0.0000 0.5000 0.6609; neighbours 12 Mg at 3.18–3.34 Å
Mg ×2 at 0.0000 0.0000 0.6593; neighbours 12 Mg at 3.08–3.35 Å
Mg ×4 at 0.5000 0.7646 0.4368; neighbours 2 Ti at 3.02–3.54 Å, 6 Mg at 3.04–3.42 Å, 2 Cs at 3.16–3.39 Å
Mg ×4 at 0.0000 0.7604 0.4134; neighbours 12 Mg at 3.02–3.36 Å
Mg ×8 at 0.2436 0.7419 0.5765; neighbours 10 Mg at 3.12–3.40 Å, 1 Ti at 3.27 Å, 1 Cs at 3.51 Å
Mg ×4 at 0.2624 0.0000 0.3219; neighbours 1 Ti at 3.16 Å, 11 Mg at 3.21–3.36 Å, 2 Cs at 4.32 Å
Mg ×4 at 0.2199 0.5000 0.3354; neighbours 9 Mg at 3.02–3.40 Å, 1 Cs at 3.34 Å
Ti ×2 at 0.5000 0.5000 0.6559; neighbours 10 Mg at 3.02–3.54 Å, 2 Cs at 3.27 Å
Volume 391.5 Å³ per formula unit, formation energy 361 kJ/mol

---

### IrTe2
Space group P-3m1 (No. 164), 3 atoms in the conventional cell
Cell: a = 3.907 Å, c = 5.358 Å
Te ×2 at 0.6667 0.3333 0.2568; neighbours 3 Ir at 2.64 Å
Ir ×1 at 0.0000 0.0000 0.0000; neighbours 6 Te at 2.64 Å
Volume 70.8 Å³ per formula unit, formation energy -83 kJ/mol

---

### ScRhTe
Space group F-43m (No. 216), 12 atoms in the conventional cell
Cell: a = 6.233 Å
Sc ×4 at 0.0000 0.5000 0.0000; neighbours 4 Rh at 2.70 Å, 6 Te at 3.12 Å
Te ×4 at 0.0000 0.0000 0.0000; neighbours 4 Rh at 2.70 Å, 6 Sc at 3.12 Å
Rh ×4 at 0.7500 0.7500 0.2500; neighbours 4 Te at 2.70 Å, 4 Sc at 2.70 Å
Volume 60.5 Å³ per formula unit, formation energy -334 kJ/mol

---

### Li4VP2O8
Space group P-1 (No. 2), 15 atoms in the conventional cell
Cell: a = 4.865 Å, b = 5.116 Å, c = 6.111 Å, α = 94.11 °, β = 93.71 °, γ = 98.57 °
Li ×2 at 0.1518 0.2936 0.5191; neighbours 4 O at 1.92–1.97 Å
Li ×2 at 0.3515 0.6169 0.2052; neighbours 4 O at 1.89–2.20 Å
V ×1 at 0.0000 0.0000 0.0000; neighbours 6 O at 2.13–2.20 Å
P ×2 at 0.3689 0.8197 0.7300; neighbours 4 O at 1.53–1.55 Å
O ×2 at 0.2257 0.6842 0.9187; neighbours 1 P at 1.54 Å, 1 Li at 1.89 Å, 1 V at 2.13 Å
O ×2 at 0.2464 0.6769 0.5090; neighbours 1 P at 1.53 Å, 3 Li at 1.95–1.97 Å
O ×2 at 0.3163 0.1909 0.2466; neighbours 1 P at 1.54 Å, 2 Li at 1.97–2.20 Å, 1 V at 2.15 Å
O ×2 at 0.2965 0.1050 0.7509; neighbours 1 P at 1.55 Å, 2 Li at 1.92–2.05 Å, 1 V at 2.20 Å
Volume 149.6 Å³ per formula unit, formation energy -3745 kJ/mol

---

### LaCoAl4
Space group Pmma (No. 51), 12 atoms in the conventional cell
Cell: a = 7.644 Å, b = 4.055 Å, c = 6.991 Å
La ×2 at 0.7500 0.0000 0.1145; neighbours 4 Co at 3.02–4.08 Å, 12 Al at 3.13–3.32 Å, 4 La at 4.06–4.14 Å
Al ×2 at 0.5000 0.0000 0.5000; neighbours 2 Co at 2.30 Å, 8 Al at 2.80–2.93 Å, 2 La at 3.30 Å
Al ×2 at 0.7500 0.5000 0.4562; neighbours 2 Co at 2.57 Å, 8 Al at 2.72–3.01 Å, 2 La at 3.13 Å
Al ×4 at 0.0704 0.5000 0.2071; neighbours 2 Co at 2.57 Å, 5 Al at 2.72–3.01 Å, 4 La at 3.24–3.32 Å
Co ×2 at 0.7500 0.0000 0.6818; neighbours 8 Al at 2.30–2.57 Å, 4 La at 3.02–4.08 Å
Volume 108.3 Å³ per formula unit, formation energy -308 kJ/mol

---

### CuTi2S4
Space group Fd-3m (No. 227), 56 atoms in the conventional cell, origin choice 2
Cell: a = 9.960 Å
Ti ×16 at 0.5000 0.5000 0.5000; neighbours 6 S at 2.44 Å
Cu ×8 at 0.1250 0.1250 0.1250; neighbours 4 S at 2.25 Å
S ×32 at 0.9949 0.2551 0.9949; neighbours 1 Cu at 2.25 Å, 3 Ti at 2.44 Å
Volume 123.5 Å³ per formula unit, formation energy -882 kJ/mol

---

### Li3V3B2O10
Space group P2_1 (No. 4), 36 atoms in the conventional cell
Cell: a = 2.926 Å, b = 11.895 Å, c = 9.202 Å, β = 91.58 °
Li ×2 at 0.4940 0.0017 0.2426; neighbours 6 O at 2.02–2.14 Å
Li ×2 at 0.9889 0.5093 0.2657; neighbours 6 O at 1.88–2.18 Å
Li ×2 at 0.4902 0.2128 0.7433; neighbours 6 O at 1.95–2.22 Å
V ×2 at 0.4905 0.2862 0.2515; neighbours 6 O at 1.91–2.08 Å
V ×2 at 0.9427 0.1095 0.0010; neighbours 6 O at 1.72–2.06 Å
V ×2 at 0.0358 0.3900 0.5206; neighbours 6 O at 1.71–2.12 Å
B ×2 at 0.0056 0.8592 0.0205; neighbours 3 O at 1.36–1.42 Å
B ×2 at 0.0054 0.6359 0.5159; neighbours 3 O at 1.31–1.46 Å
O ×2 at 0.4823 0.1514 0.1381; neighbours 3 V at 1.91–2.06 Å, 1 Li at 2.02 Å
O ×2 at 0.4968 0.5714 0.1170; neighbours 2 V at 1.72–2.04 Å, 3 Li at 2.09–2.18 Å
O ×2 at 0.9906 0.3583 0.1339; neighbours 1 B at 1.42 Å, 2 V at 1.99–2.03 Å, 1 Li at 2.17 Å
O ×2 at 0.0095 0.7588 0.0900; neighbours 1 B at 1.36 Å, 1 V at 1.97 Å, 2 Li at 2.16–2.22 Å
O ×2 at 0.9909 0.9589 0.0935; neighbours 1 B at 1.36 Å, 1 V at 1.99 Å, 2 Li at 2.05–2.09 Å
O ×2 at 0.4838 0.3536 0.6338; neighbours 2 V at 1.71–1.99 Å, 2 Li at 1.95–2.10 Å
O ×2 at 0.4980 0.9213 0.6237; neighbours 3 V at 1.97–2.06 Å, 2 Li at 2.06 Å
O ×2 at 0.9758 0.1437 0.6262; neighbours 1 B at 1.31 Å, 3 Li at 1.88–2.00 Å
O ×2 at 0.0029 0.7387 0.6018; neighbours 1 B at 1.46 Å, 3 V at 2.06–2.12 Å
O ×2 at 0.9829 0.5393 0.5982; neighbours 1 B at 1.38 Å, 1 V at 1.92 Å, 2 Li at 2.10–2.14 Å
Volume 160.1 Å³ per formula unit, formation energy -4434 kJ/mol

---

### Ba3MgWO6
Space group R3m (No. 160), 33 atoms in the conventional cell
Cell: a = 5.911 Å, c = 20.049 Å
Ba ×3 at 0.0000 0.0000 0.2988; neighbours 9 O at 2.63–2.99 Å
Ba ×3 at 0.3333 0.6667 0.1702; neighbours 6 O at 2.81–2.93 Å
Ba ×3 at 0.6667 0.3333 0.0463; neighbours 9 O at 2.71–2.97 Å
Mg ×3 at 0.0000 0.0000 0.1235; neighbours 3 O at 2.03 Å
W ×3 at 0.6667 0.3333 0.3225; neighbours 6 O at 1.85–2.06 Å
O ×9 at 0.9825 0.4912 0.2781; neighbours 1 W at 1.85 Å, 4 Ba at 2.71–2.99 Å
O ×9 at 0.1502 0.8498 0.0576; neighbours 1 Mg at 2.03 Å, 1 W at 2.06 Å, 4 Ba at 2.63–2.97 Å
Volume 202.3 Å³ per formula unit, formation energy -2759 kJ/mol